## Relaxed crystal structure (computed, ±3 kJ/mol per atom)

### Ba3Fe3NbSi2O14
Space group P321 (No. 150), 23 atoms in the conventional cell
Cell: a = 8.521 Å, c = 5.218 Å
Ba ×3 at 0.5673 0.5673 0.0000; neighbours 8 O at 2.66–3.00 Å
Nb ×1 at 0.0000 0.0000 0.0000; neighbours 6 O at 1.98 Å
Fe ×3 at 0.0000 0.7486 0.5000; neighbours 4 O at 1.86–1.90 Å
Si ×2 at 0.6667 0.3333 0.4753; neighbours 4 O at 1.59–1.65 Å
O ×6 at 0.1768 0.7027 0.6495; neighbours 1 Si at 1.65 Å, 1 Fe at 1.90 Å, 2 Ba at 2.73–3.00 Å
O ×6 at 0.8833 0.7838 0.7753; neighbours 1 Fe at 1.86 Å, 1 Nb at 1.98 Å, 1 Ba at 2.66 Å
O ×2 at 0.3333 0.6667 0.2192; neighbours 1 Si at 1.59 Å, 3 Ba at 2.77 Å
Volume 328.1 Å³ per formula unit, formation energy -6182 kJ/mol